Relaxed crystal structures (computed, machine-learned potential, ±5 kJ/mol per atom)

RbLuW2O8
Space group C2/c (No. 15), 48 atoms in the conventional cell
Cell: a = 10.588 Å, b = 10.283 Å, c = 7.477 Å, β = 130.52 °
Rb ×4 at 0.0000 0.1977 0.7500; neighbours 12 O at 2.81–3.33 Å
Lu ×4 at 0.0000 0.7718 0.7500; neighbours 8 O at 2.23–2.71 Å
W ×8 at 0.8036 0.5016 0.7680; neighbours 6 O at 1.78–2.25 Å
O ×8 at 0.8111 0.4270 0.5599; neighbours 2 W at 1.78–2.25 Å, 2 Rb at 2.81 Å
O ×8 at 0.2796 0.6585 0.8772; neighbours 1 W at 1.82 Å, 2 Lu at 2.30–2.71 Å, 1 Rb at 3.07 Å
O ×8 at 0.0216 0.6099 0.9665; neighbours 2 W at 1.98–2.08 Å, 1 Lu at 2.23 Å, 1 Rb at 3.02 Å
O ×8 at 0.6279 0.4169 0.6945; neighbours 1 W at 1.79 Å, 1 Lu at 2.23 Å, 2 Rb at 2.90–3.33 Å
Volume 154.7 Å³ per formula unit, formation energy -3156 kJ/mol

PrNiSb
Space group P6_3/mmc (No. 194), 6 atoms in the conventional cell
Cell: a = 4.359 Å, c = 8.116 Å
Pr ×2 at 0.0000 0.0000 0.0000; neighbours 6 Ni at 3.23 Å, 6 Sb at 3.23 Å, 8 Pr at 4.06–4.36 Å
Ni ×2 at 0.3333 0.6667 0.2500; neighbours 3 Sb at 2.52 Å, 6 Pr at 3.23 Å
Sb ×2 at 0.3333 0.6667 0.7500; neighbours 3 Ni at 2.52 Å, 6 Pr at 3.23 Å
Volume 66.8 Å³ per formula unit, formation energy -292 kJ/mol

Sr12Zn2Co6O25
Space group C2/m (No. 12), 90 atoms in the conventional cell
Cell: a = 10.907 Å, b = 10.908 Å, c = 10.296 Å, β = 105.39 °
Sr ×4 at 0.3428 0.0000 0.8603; neighbours 9 O at 2.41–2.79 Å
Sr ×8 at 0.5894 0.2471 0.8573; neighbours 9 O at 2.46–2.77 Å
Sr ×4 at 0.8380 0.0000 0.8621; neighbours 9 O at 2.57–2.75 Å
Sr ×4 at 0.2431 0.0000 0.5007; neighbours 9 O at 2.56–2.65 Å
Sr ×4 at 0.5000 0.2574 0.5000; neighbours 9 O at 2.56–2.65 Å
Zn ×4 at 0.4490 0.0000 0.2978; neighbours 5 O at 1.94–2.07 Å
Co ×8 at 0.6984 0.7495 0.2935; neighbours 5 O at 1.84–1.87 Å
Co ×4 at 0.9526 0.0000 0.3090; neighbours 6 O at 1.86–2.03 Å
O ×4 at 0.3971 0.0000 0.1027; neighbours 1 Zn at 1.94 Å, 5 Sr at 2.41–2.76 Å
O ×8 at 0.6514 0.2531 0.1052; neighbours 1 Co at 1.87 Å, 5 Sr at 2.46–2.78 Å
O ×4 at 0.9077 0.0000 0.1211; neighbours 1 Co at 1.86 Å, 5 Sr at 2.57–2.79 Å
O ×8 at 0.5901 0.8680 0.3347; neighbours 1 Co at 1.87 Å, 1 Zn at 2.07 Å, 4 Sr at 2.57–2.72 Å
O ×8 at 0.8228 0.1317 0.3168; neighbours 2 Co at 1.85–2.03 Å, 4 Sr at 2.61–2.63 Å
O ×8 at 0.3277 0.1316 0.3370; neighbours 1 Co at 1.87 Å, 1 Zn at 2.06 Å, 4 Sr at 2.56–2.75 Å
O ×8 at 0.5866 0.3687 0.3185; neighbours 2 Co at 1.84–2.03 Å, 4 Sr at 2.60–2.65 Å
O ×2 at 0.0000 0.0000 0.5000; neighbours 2 Co at 1.90 Å, 4 Sr at 2.65 Å
Volume 590.5 Å³ per formula unit, formation energy -9853 kJ/mol

Sr4LaCl11
Space group P2_1/m (No. 11), 32 atoms in the conventional cell
Cell: a = 5.076 Å, b = 4.852 Å, c = 34.786 Å, β = 91.37 °
Sr ×2 at 0.6991 0.7500 0.6536; neighbours 9 Cl at 2.91–3.75 Å
Sr ×2 at 0.2139 0.2500 0.7524; neighbours 8 Cl at 2.98–3.07 Å
Sr ×2 at 0.7296 0.7500 0.8516; neighbours 8 Cl at 2.98–3.07 Å
Sr ×2 at 0.2439 0.2500 0.9505; neighbours 8 Cl at 2.98–3.06 Å
La ×2 at 0.6668 0.7500 0.4540; neighbours 11 Cl at 2.84–3.84 Å
Cl ×2 at 0.2371 0.7500 0.9000; neighbours 4 Sr at 3.00–3.05 Å
Cl ×2 at 0.7508 0.2500 0.9996; neighbours 4 Sr at 2.98–3.06 Å
Cl ×2 at 0.2638 0.7500 0.0979; neighbours 4 Sr at 3.00–3.05 Å
Cl ×2 at 0.7788 0.2500 0.1980; neighbours 4 Sr at 2.98–3.07 Å
Cl ×2 at 0.2945 0.7500 0.2951; neighbours 4 Sr at 3.01–3.03 Å
Cl ×2 at 0.8073 0.2500 0.3982; neighbours 2 Sr at 3.10–3.12 Å, 2 La at 3.20 Å
Cl ×2 at 0.2868 0.7500 0.3926; neighbours 2 La at 2.84–3.84 Å, 2 Sr at 2.91 Å
Cl ×2 at 0.3451 0.2500 0.4542; neighbours 3 La at 2.92–3.19 Å, 1 Sr at 3.75 Å
Cl ×2 at 0.1775 0.7500 0.4975; neighbours 4 La at 2.94–3.05 Å
Cl ×2 at 0.2062 0.7500 0.7010; neighbours 4 Sr at 3.01–3.03 Å
Cl ×2 at 0.7219 0.2500 0.8020; neighbours 4 Sr at 2.98–3.07 Å
Volume 428.2 Å³ per formula unit, formation energy -4311 kJ/mol

PdSeO4
Space group C2/c (No. 15), 24 atoms in the conventional cell
Cell: a = 8.090 Å, b = 5.292 Å, c = 8.056 Å, β = 94.54 °
Pd ×4 at 0.2500 0.7500 0.0000; neighbours 4 O at 2.01 Å
Se ×4 at 0.5000 0.5676 0.7500; neighbours 4 O at 1.64 Å
O ×8 at 0.8312 0.1048 0.2215; neighbours 1 Se at 1.64 Å, 1 Pd at 2.01 Å
O ×8 at 0.4781 0.7449 0.9152; neighbours 1 Se at 1.65 Å, 1 Pd at 2.02 Å
Volume 86.0 Å³ per formula unit, formation energy -367 kJ/mol

La15RuGe9
Space group P6_3mc (No. 186), 50 atoms in the conventional cell
Cell: a = 15.528 Å, c = 7.015 Å
La ×12 at 0.3420 0.0199 0.5174; neighbours 6 Ge at 3.17–3.33 Å, 9 La at 3.55–4.69 Å
La ×6 at 0.5833 0.4167 0.7694; neighbours 1 Ru at 2.77 Å, 5 Ge at 3.15–3.82 Å, 10 La at 3.72–4.37 Å
La ×6 at 0.9194 0.0806 0.7979; neighbours 4 Ge at 3.11–3.39 Å, 10 La at 3.76–4.12 Å
La ×6 at 0.2501 0.7499 0.7350; neighbours 1 Ru at 2.77 Å, 4 Ge at 3.14–3.34 Å, 10 La at 3.74–4.37 Å
Ge ×6 at 0.1311 0.8689 0.7403; neighbours 8 La at 3.11–3.39 Å
Ge ×6 at 0.8023 0.1977 0.8037; neighbours 8 La at 3.15–3.34 Å
Ge ×6 at 0.4664 0.5336 0.7597; neighbours 9 La at 3.14–3.82 Å
Ru ×2 at 0.3333 0.6667 0.5018; neighbours 6 La at 2.77 Å
Volume 732.4 Å³ per formula unit, formation energy -1721 kJ/mol

AlH4PO6
Space group P2_1/c (No. 14), 48 atoms in the conventional cell
Cell: a = 5.170 Å, b = 9.435 Å, c = 9.847 Å, β = 121.38 °
Al ×4 at 0.4081 0.3237 0.3093; neighbours 6 O at 1.85–1.95 Å
P ×4 at 0.7801 0.1457 0.1865; neighbours 4 O at 1.53 Å
H ×4 at 0.9648 0.1525 0.5209; neighbours 1 O at 0.97 Å
H ×4 at 0.2574 0.1712 0.5145; neighbours 1 O at 0.97 Å
H ×4 at 0.0963 0.9374 0.1667; neighbours 1 O at 0.98 Å
H ×4 at 0.6293 0.9577 0.7804; neighbours 1 O at 0.98 Å
O ×4 at 0.6169 0.2815 0.5245; neighbours 1 P at 1.53 Å, 1 Al at 1.85 Å
O ×4 at 0.8956 0.7010 0.2163; neighbours 1 P at 1.53 Å, 1 Al at 1.86 Å
O ×4 at 0.7865 0.9840 0.1711; neighbours 1 P at 1.54 Å, 1 Al at 1.88 Å
O ×4 at 0.7098 0.4491 0.3275; neighbours 2 H at 0.98 Å, 1 Al at 1.89 Å
O ×4 at 0.1827 0.3614 0.0816; neighbours 2 H at 0.97 Å, 1 Al at 1.95 Å
O ×4 at 0.6159 0.3222 0.7760; neighbours 1 P at 1.54 Å, 1 Al at 1.88 Å
Volume 102.5 Å³ per formula unit, formation energy -2413 kJ/mol

Sn2H10C4N2O9F2
Space group P2_1/c (No. 14), 116 atoms in the conventional cell
Cell: a = 10.048 Å, b = 9.594 Å, c = 12.397 Å, β = 94.05 °
Sn ×4 at 0.0092 0.6415 0.8886; neighbours 1 F at 2.07 Å, 4 O at 2.25–2.56 Å
Sn ×4 at 0.6265 0.8147 0.5061; neighbours 1 F at 2.03 Å, 5 O at 2.27–2.86 Å
H ×4 at 0.3752 0.9660 0.7805; neighbours 1 N at 1.04 Å
H ×4 at 0.5254 0.8962 0.7643; neighbours 1 N at 1.03 Å
H ×4 at 0.1500 0.9045 0.7939; neighbours 1 O at 0.97 Å
H ×4 at 0.5076 0.0700 0.7633; neighbours 1 N at 1.03 Å
H ×4 at 0.1987 0.8899 0.6781; neighbours 1 O at 0.97 Å
H ×4 at 0.9067 0.9591 0.8990; neighbours 1 N at 1.03 Å
H ×4 at 0.8690 0.1015 0.9665; neighbours 1 N at 1.02 Å
H ×4 at 0.7527 0.9786 0.9389; neighbours 1 N at 1.03 Å
H ×4 at 0.8075 0.0804 0.8390; neighbours 1 N at 1.02 Å
H ×4 at 0.4993 0.9784 0.8790; neighbours 1 N at 1.02 Å
C ×4 at 0.3113 0.6839 0.0050; neighbours 2 O at 1.25 Å, 1 C at 1.55 Å
C ×4 at 0.7636 0.7540 0.7349; neighbours 2 O at 1.24–1.26 Å, 1 C at 1.55 Å
C ×4 at 0.3253 0.6639 0.8819; neighbours 2 O at 1.25–1.26 Å, 1 C at 1.55 Å
C ×4 at 0.8795 0.7223 0.6629; neighbours 2 O at 1.25 Å, 1 C at 1.55 Å
N ×4 at 0.8327 0.0303 0.9105; neighbours 4 H at 1.02 Å
N ×4 at 0.4772 0.9786 0.7972; neighbours 4 H at 1.02–1.04 Å
O ×4 at 0.6505 0.7791 0.6876; neighbours 1 C at 1.26 Å, 1 Sn at 2.27 Å
O ×4 at 0.4157 0.7091 0.0638; neighbours 1 C at 1.26 Å, 1 Sn at 2.30 Å
O ×4 at 0.2224 0.6275 0.8243; neighbours 1 C at 1.26 Å, 1 Sn at 2.34 Å
O ×4 at 0.9901 0.6902 0.7104; neighbours 1 C at 1.26 Å, 1 Sn at 2.25 Å
O ×4 at 0.7895 0.7551 0.8344; neighbours 1 C at 1.24 Å, 2 Sn at 2.51–2.86 Å
O ×4 at 0.8559 0.7329 0.5632; neighbours 1 C at 1.25 Å, 1 Sn at 2.49 Å
O ×4 at 0.1969 0.6729 0.0374; neighbours 1 C at 1.25 Å, 1 Sn at 2.56 Å
O ×4 at 0.4384 0.6827 0.8494; neighbours 1 C at 1.25 Å, 1 Sn at 2.61 Å
O ×4 at 0.2071 0.9471 0.7432; neighbours 2 H at 0.97 Å
F ×4 at 0.0524 0.8526 0.8968; neighbours 1 Sn at 2.07 Å
F ×4 at 0.6117 0.6044 0.4914; neighbours 1 Sn at 2.03 Å
Volume 298.0 Å³ per formula unit, formation energy -3165 kJ/mol